Relaxed crystal structures (calculated, from a machine-learned potential, ±0.05 eV/atom)

Mo3Re
Space group Cmmm (No. 65), 8 atoms in the conventional cell
Cell: a = 3.124 Å, b = 4.420 Å, c = 8.860 Å
Re ×2 at 0.5000 0.0000 0.5000; neighbours 8 Mo at 2.70–3.12 Å, 6 Re at 2.71–3.12 Å
Mo ×4 at 0.0000 0.0000 0.2517; neighbours 4 Re at 2.70–3.12 Å, 10 Mo at 2.71–3.14 Å
Mo ×2 at 0.0000 0.5000 0.0000; neighbours 14 Mo at 2.71–3.14 Å
Volume 61.2 Å³ per formula unit, formation energy 0.051 eV/atom

Na2MgMnP2O7F3
Space group P1 (No. 1), 16 atoms in the conventional cell
Cell: a = 5.086 Å, b = 5.346 Å, c = 8.082 Å, α = 94.44 °, β = 101.05 °, γ = 109.47 °
Na ×1 at 0.0853 0.8886 0.7530; neighbours 4 O at 2.22–2.71 Å, 2 F at 2.25–2.31 Å
Na ×1 at 0.7944 0.9129 0.1470; neighbours 2 F at 2.26 Å, 5 O at 2.32–2.91 Å
Mg ×1 at 0.4643 0.9703 0.4605; neighbours 4 O at 1.95–2.05 Å, 1 F at 2.05 Å
Mn ×1 at 0.7601 0.3057 0.8270; neighbours 2 F at 1.82–1.87 Å, 4 O at 1.88–2.41 Å
P ×1 at 0.3550 0.2150 0.0989; neighbours 3 O at 1.49–1.53 Å, 1 F at 1.56 Å
P ×1 at 0.1149 0.3523 0.5349; neighbours 4 O at 1.51–1.57 Å
O ×1 at 0.0874 0.2488 0.0090; neighbours 1 P at 1.49 Å, 1 Mn at 2.12 Å, 2 Na at 2.42–2.71 Å
O ×1 at 0.5134 0.1345 0.9734; neighbours 1 P at 1.53 Å, 1 Mn at 1.94 Å, 2 Na at 2.43–2.46 Å
O ×1 at 0.0164 0.4553 0.6913; neighbours 1 P at 1.57 Å, 1 Mn at 1.88 Å, 1 Na at 2.22 Å
O ×1 at 0.8563 0.1301 0.4195; neighbours 1 P at 1.53 Å, 1 Mg at 1.99 Å, 1 Na at 2.32 Å
O ×1 at 0.3410 0.2257 0.6036; neighbours 1 P at 1.56 Å, 1 Mg at 2.05 Å, 1 Na at 2.40 Å, 1 Mn at 2.41 Å
O ×1 at 0.3077 0.0262 0.2264; neighbours 1 P at 1.49 Å, 1 Mg at 1.99 Å, 2 Na at 2.42–2.91 Å
O ×1 at 0.2358 0.5928 0.4503; neighbours 1 P at 1.51 Å, 1 Mg at 1.95 Å
F ×1 at 0.6713 0.9667 0.7038; neighbours 1 Mn at 1.87 Å, 1 Mg at 2.05 Å, 1 Na at 2.25 Å
F ×1 at 0.8147 0.6422 0.9245; neighbours 1 Mn at 1.82 Å, 2 Na at 2.26–2.31 Å
F ×1 at 0.5630 0.4948 0.1987; neighbours 1 P at 1.56 Å, 1 Na at 2.27 Å
Volume 200.9 Å³ per formula unit, formation energy -2.730 eV/atom

MgCo4P12O36
Space group P1 (No. 1), 53 atoms in the conventional cell
Cell: a = 8.460 Å, b = 8.517 Å, c = 8.620 Å, α = 90.75 °, β = 91.61 °, γ = 90.79 °
Mg ×1 at 0.5173 0.4035 0.0469; neighbours 6 O at 1.94–2.58 Å
Co ×1 at 0.1354 0.3529 0.6370; neighbours 6 O at 1.95–2.10 Å
Co ×1 at 0.3566 0.6569 0.1689; neighbours 6 O at 1.99–2.39 Å
Co ×1 at 0.6334 0.1383 0.3616; neighbours 6 O at 1.99–2.36 Å
Co ×1 at 0.8748 0.8573 0.8512; neighbours 6 O at 1.93–2.07 Å
P ×1 at 0.3104 0.0153 0.1824; neighbours 4 O at 1.48–1.61 Å
P ×1 at 0.2934 0.6918 0.5619; neighbours 4 O at 1.47–1.60 Å
P ×1 at 0.1833 0.3012 0.0424; neighbours 4 O at 1.48–1.58 Å
P ×1 at 0.1761 0.9880 0.6925; neighbours 4 O at 1.49–1.59 Å
P ×1 at 0.9688 0.3165 0.3118; neighbours 4 O at 1.47–1.60 Å
P ×1 at 0.8334 0.4929 0.7845; neighbours 4 O at 1.48–1.60 Å
P ×1 at 0.7978 0.8159 0.4484; neighbours 4 O at 1.47–1.60 Å
P ×1 at 0.7144 0.2041 0.9367; neighbours 4 O at 1.46–1.62 Å
P ×1 at 0.6884 0.5057 0.3341; neighbours 4 O at 1.47–1.59 Å
P ×1 at 0.5512 0.6711 0.8055; neighbours 4 O at 1.49–1.60 Å
P ×1 at 0.4601 0.1740 0.6877; neighbours 4 O at 1.46–1.62 Å
P ×1 at 0.0277 0.8204 0.1912; neighbours 4 O at 1.48–1.60 Å
O ×1 at 0.3608 0.3081 0.6370; neighbours 1 P at 1.49 Å, 1 Co at 1.95 Å
O ×1 at 0.0306 0.2870 0.1402; neighbours 2 P at 1.57–1.60 Å
O ×1 at 0.1070 0.3691 0.4119; neighbours 1 P at 1.49 Å, 1 Co at 1.96 Å
O ×1 at 0.0982 0.1239 0.6178; neighbours 1 P at 1.49 Å, 1 Co at 1.98 Å
O ×1 at 0.9535 0.7855 0.3537; neighbours 2 P at 1.58 Å
O ×1 at 0.9035 0.8761 0.0790; neighbours 1 P at 1.49 Å, 1 Co at 1.98 Å
O ×1 at 0.9167 0.6301 0.8577; neighbours 1 P at 1.48 Å, 1 Co at 1.97 Å
O ×1 at 0.9076 0.4037 0.6574; neighbours 1 P at 1.48 Å, 1 Co at 1.99 Å
O ×1 at 0.8733 0.1802 0.3576; neighbours 1 P at 1.47 Å, 1 Co at 2.06 Å
O ×1 at 0.8592 0.4636 0.2749; neighbours 2 P at 1.59 Å
O ×1 at 0.8473 0.8534 0.6114; neighbours 1 P at 1.48 Å, 1 Co at 2.07 Å
O ×1 at 0.8117 0.0852 0.8647; neighbours 1 P at 1.46 Å, 1 Co at 2.02 Å
O ×1 at 0.7891 0.3770 0.9223; neighbours 2 P at 1.60 Å, 1 Mg at 2.58 Å
O ×1 at 0.7240 0.6417 0.4528; neighbours 2 P at 1.56–1.60 Å
O ×1 at 0.6855 0.9113 0.3580; neighbours 1 P at 1.47 Å, 1 Co at 1.99 Å
O ×1 at 0.6576 0.2103 0.0996; neighbours 1 P at 1.50 Å, 1 Mg at 2.09 Å, 1 Co at 2.36 Å
O ×1 at 0.6606 0.5415 0.7283; neighbours 2 P at 1.59 Å
O ×1 at 0.6513 0.8055 0.8645; neighbours 1 P at 1.49 Å, 1 Co at 1.94 Å
O ×1 at 0.5977 0.5661 0.1938; neighbours 1 P at 1.51 Å, 1 Mg at 1.97 Å, 1 Co at 2.20 Å
O ×1 at 0.6129 0.3717 0.4106; neighbours 1 P at 1.47 Å, 1 Co at 2.04 Å
O ×1 at 0.5814 0.1065 0.5907; neighbours 1 P at 1.46 Å, 1 Co at 2.06 Å
O ×1 at 0.5457 0.2347 0.8484; neighbours 2 P at 1.62 Å, 1 Mg at 2.24 Å
O ×1 at 0.4506 0.7295 0.6644; neighbours 2 P at 1.56–1.60 Å
O ×1 at 0.1221 0.6838 0.1441; neighbours 1 P at 1.48 Å, 1 Co at 2.01 Å
O ×1 at 0.3881 0.8795 0.1078; neighbours 1 P at 1.49 Å, 1 Co at 1.99 Å
O ×1 at 0.3963 0.1070 0.3056; neighbours 1 P at 1.48 Å, 1 Co at 2.06 Å
O ×1 at 0.0939 0.9118 0.8240; neighbours 1 P at 1.50 Å, 1 Co at 1.93 Å
O ×1 at 0.3481 0.0394 0.7542; neighbours 2 P at 1.59 Å
O ×1 at 0.3420 0.6611 0.4024; neighbours 1 P at 1.47 Å, 1 Co at 2.02 Å
O ×1 at 0.3039 0.4085 0.1223; neighbours 1 P at 1.51 Å, 1 Mg at 1.94 Å, 1 Co at 2.19 Å
O ×1 at 0.2576 0.1316 0.0451; neighbours 2 P at 1.58–1.61 Å
O ×1 at 0.2132 0.8604 0.5647; neighbours 2 P at 1.58–1.60 Å
O ×1 at 0.1924 0.5786 0.6458; neighbours 1 P at 1.49 Å, 1 Co at 1.97 Å
O ×1 at 0.1387 0.3341 0.8792; neighbours 1 P at 1.48 Å, 1 Co at 2.10 Å
O ×1 at 0.1419 0.9643 0.2436; neighbours 2 P at 1.59 Å
O ×1 at 0.4526 0.5870 0.9198; neighbours 1 P at 1.49 Å, 1 Mg at 1.99 Å, 1 Co at 2.39 Å
Volume 620.8 Å³ per formula unit, formation energy -2.239 eV/atom

RbNa2Fe3P4ClO14
Space group C2/c (No. 15), 100 atoms in the conventional cell
Cell: a = 20.717 Å, b = 5.160 Å, c = 13.627 Å, β = 119.19 °
Rb ×4 at 0.0000 0.5000 0.0000; neighbours 12 O at 3.10–3.55 Å, 2 Cl at 3.41 Å
Na ×8 at 0.2798 0.9654 0.8490; neighbours 7 O at 2.32–3.01 Å
Fe ×8 at 0.1529 0.5095 0.8412; neighbours 5 O at 2.05–2.16 Å, 1 Cl at 2.79 Å
Fe ×4 at 0.0000 0.9422 0.7500; neighbours 4 O at 1.95–2.26 Å, 2 Cl at 2.47–2.69 Å
P ×8 at 0.1581 0.0219 0.9919; neighbours 4 O at 1.50–1.61 Å
P ×8 at 0.3825 0.4880 0.8284; neighbours 4 O at 1.51–1.60 Å
Cl ×4 at 0.0000 0.4636 0.7500; neighbours 4 Fe at 2.47–2.79 Å, 2 Rb at 3.41 Å
O ×8 at 0.9619 0.0022 0.8538; neighbours 1 P at 1.51 Å, 1 Fe at 1.95 Å, 2 Rb at 3.11–3.13 Å
O ×8 at 0.6073 0.4603 0.0487; neighbours 2 P at 1.60 Å, 1 Na at 3.01 Å, 2 Rb at 3.10–3.42 Å
O ×8 at 0.1507 0.7191 0.7071; neighbours 1 P at 1.52 Å, 1 Fe at 2.10 Å, 2 Na at 2.33–2.73 Å, 1 Rb at 3.22 Å
O ×8 at 0.1187 0.8709 0.8824; neighbours 1 P at 1.52 Å, 2 Fe at 2.16–2.26 Å
O ×8 at 0.1560 0.3131 0.9740; neighbours 1 P at 1.52 Å, 1 Fe at 2.05 Å, 1 Na at 2.40 Å, 1 Rb at 3.55 Å
O ×8 at 0.3319 0.6987 0.7521; neighbours 1 P at 1.52 Å, 1 Fe at 2.16 Å, 2 Na at 2.37–2.49 Å
O ×8 at 0.2667 0.5813 0.9261; neighbours 1 P at 1.50 Å, 1 Fe at 2.09 Å, 1 Na at 2.32 Å
Volume 317.9 Å³ per formula unit, formation energy -2.332 eV/atom